## Crystal structures (calculated, ±0.03 eV per atom)

### Li3V3P8O29
Space group P1 (No. 1), 86 atoms in the conventional cell
Cell: a = 9.490 Å, b = 9.582 Å, c = 14.268 Å, α = 91.04 °, β = 90.59 °, γ = 119.60 °
Li: neighbours 3 to 4 O at 1.82–2.44 Å
V: neighbours 6 O at 1.72–2.00 Å
P: neighbours 4 O at 1.45–1.63 Å
O: neighbours 1 to 2 P at 1.45–1.63 Å, 0 to 2 Li at 1.82–2.44 Å, 0 to 1 V at 1.72–2.00 Å
Volume 563.8 Å³ per formula unit, formation energy -101.20 eV per formula unit

---

### Li3V3P8O29
Space group Cc (No. 9), 172 atoms in the conventional cell
Cell: a = 16.462 Å, b = 9.699 Å, c = 13.946 Å, β = 95.14 °
Li ×4 at 0.8896 0.2289 0.4246; neighbours 4 O at 1.83–2.08 Å
Li ×4 at 0.1054 0.2250 0.0659; neighbours 4 O at 1.82–2.33 Å
Li ×4 at 0.0357 0.2582 0.5683; neighbours 4 O at 1.85–2.06 Å
V ×4 at 0.9964 0.5961 0.2596; neighbours 6 O at 1.74–2.01 Å
V ×4 at 0.7792 0.2373 0.2292; neighbours 6 O at 1.72–2.08 Å
V ×4 at 0.2223 0.2428 0.2667; neighbours 6 O at 1.75–1.99 Å
P ×4 at 0.9545 0.3044 0.1589; neighbours 4 O at 1.46–1.61 Å
P ×4 at 0.8703 0.1964 0.6394; neighbours 4 O at 1.46–1.59 Å
P ×4 at 0.8420 0.5141 0.3742; neighbours 4 O at 1.46–1.61 Å
P ×4 at 0.3647 0.4610 0.3144; neighbours 4 O at 1.45–1.62 Å
P ×4 at 0.6415 0.4625 0.1809; neighbours 4 O at 1.46–1.59 Å
P ×4 at 0.1316 0.1922 0.8564; neighbours 4 O at 1.45–1.59 Å
P ×4 at 0.1510 0.5142 0.1286; neighbours 4 O at 1.46–1.65 Å
P ×4 at 0.0491 0.3028 0.3465; neighbours 4 O at 1.48–1.59 Å
O ×4 at 0.0083 0.2661 0.4332; neighbours 1 P at 1.48 Å, 2 Li at 1.90–1.98 Å
O ×4 at 0.9496 0.2768 0.6657; neighbours 1 P at 1.54 Å, 1 V at 1.91 Å, 1 Li at 2.06 Å
O ×4 at 0.3774 0.5600 0.7033; neighbours 2 P at 1.59 Å
O ×4 at 0.9303 0.0890 0.8816; neighbours 1 P at 1.45 Å
O ×4 at 0.9496 0.4585 0.1793; neighbours 1 P at 1.52 Å, 1 V at 1.86 Å
O ×4 at 0.8654 0.2495 0.1593; neighbours 1 P at 1.56 Å, 1 V at 1.80 Å
O ×4 at 0.9118 0.3999 0.8263; neighbours 1 P at 1.61 Å, 1 V at 1.74 Å
O ×4 at 0.8397 0.3734 0.3261; neighbours 1 P at 1.52 Å, 1 V at 2.08 Å, 1 Li at 2.08 Å
O ×4 at 0.7989 0.2760 0.6786; neighbours 1 P at 1.55 Å, 1 V at 1.85 Å
O ×4 at 0.8558 0.5159 0.4789; neighbours 1 P at 1.46 Å
O ×4 at 0.7250 0.3831 0.1771; neighbours 1 P at 1.58 Å, 1 V at 1.79 Å
O ×4 at 0.7638 0.4012 0.8340; neighbours 1 P at 1.59 Å, 1 V at 1.78 Å
O ×4 at 0.8585 0.8403 0.0375; neighbours 1 P at 1.46 Å, 1 Li at 1.83 Å
O ×4 at 0.6573 0.3836 0.6771; neighbours 1 P at 1.52 Å, 1 V at 1.99 Å, 1 Li at 2.00 Å
O ×4 at 0.3417 0.3872 0.8196; neighbours 1 P at 1.52 Å, 1 Li at 1.96 Å, 1 V at 1.97 Å
O ×4 at 0.1417 0.8484 0.4572; neighbours 1 P at 1.45 Å, 1 Li at 1.82 Å
O ×4 at 0.2812 0.3757 0.3225; neighbours 1 P at 1.62 Å, 1 V at 1.75 Å
O ×4 at 0.6196 0.4389 0.2887; neighbours 2 P at 1.59 Å
O ×4 at 0.2339 0.3964 0.6639; neighbours 1 P at 1.65 Å, 1 V at 1.72 Å
O ×4 at 0.2014 0.2745 0.8194; neighbours 1 P at 1.53 Å, 1 V at 1.88 Å
O ×4 at 0.0793 0.0904 0.6090; neighbours 1 P at 1.46 Å, 1 Li at 1.85 Å
O ×4 at 0.1365 0.2488 0.3450; neighbours 1 P at 1.53 Å, 1 V at 1.86 Å
O ×4 at 0.1615 0.3768 0.1829; neighbours 1 P at 1.53 Å, 1 V at 1.96 Å, 1 Li at 2.33 Å
O ×4 at 0.1460 0.4968 0.5237; neighbours 1 P at 1.46 Å
O ×4 at 0.0848 0.3979 0.6689; neighbours 1 P at 1.53 Å, 1 V at 2.01 Å, 1 Li at 2.06 Å
O ×4 at 0.0520 0.2770 0.8288; neighbours 1 P at 1.57 Å, 1 V at 1.77 Å
O ×4 at 0.9987 0.2373 0.2555; neighbours 2 P at 1.59–1.61 Å
O ×4 at 0.9958 0.2617 0.0759; neighbours 1 P at 1.46 Å, 1 Li at 1.86 Å
O ×4 at 0.0514 0.4593 0.3280; neighbours 1 P at 1.54 Å, 1 V at 1.83 Å
Volume 554.4 Å³ per formula unit, formation energy -100.74 eV per formula unit